# Relaxed crystal structures (calculated, ±0.03 eV per atom)

### SrO10
Space group P-4m2 (No. 115), 11 atoms in the conventional cell
Cell: a = 5.604 Å, c = 5.824 Å
Sr ×1 at 0.5000 0.5000 0.0000
O ×2 at 0.0000 0.0000 0.8956
O ×4 at 0.1157 0.5000 0.8174
O ×4 at 0.5000 0.1080 0.6603
Volume 182.9 Å³ per formula unit, formation energy -4.36 eV per formula unit

### SrO2
Space group I4/mmm (No. 139), 6 atoms in the conventional cell
Cell: a = 3.519 Å, c = 6.638 Å
Sr ×2 at 0.5000 0.5000 0.5000
O ×4 at 0.5000 0.5000 0.8871
Volume 41.1 Å³ per formula unit, formation energy -6.61 eV per formula unit

### SrTa2O7
Space group C2/m (No. 12), 20 atoms in the conventional cell
Cell: a = 5.570 Å, b = 5.540 Å, c = 8.653 Å, β = 100.26 °
Sr ×2 at 0.5000 0.5000 0.5000
Ta ×4 at 0.0816 0.5000 0.7408
O ×8 at 0.1864 0.2499 0.2832
O ×4 at 0.1074 0.5000 0.9667
O ×2 at 0.0000 0.5000 0.5000
Volume 131.4 Å³ per formula unit, formation energy -27.73 eV per formula unit

* * *

# Relaxed crystal structure (±0.7 kcal/mol per atom)

Sr3Ta5O15
Space group P4/mbm (No. 127), 46 atoms in the conventional cell
Cell: a = 12.414 Å, c = 3.931 Å
Sr ×4; neighbours 9 O at 2.68–3.16 Å
Sr ×2; neighbours 12 O at 2.70–2.76 Å
Ta ×8; neighbours 6 O at 1.96–2.01 Å
Ta ×2; neighbours 6 O at 1.97 Å
O ×4; neighbours 2 Ta at 2.01 Å, 2 Sr at 2.68 Å
O ×8; neighbours 2 Ta at 1.97 Å, 2 Sr at 2.76 Å
O ×8; neighbours 2 Ta at 1.97 Å, 2 Sr at 2.76–3.16 Å
O ×8; neighbours 2 Ta at 1.96–2.00 Å, 2 Sr at 2.70 Å
O ×2; neighbours 2 Ta at 1.97 Å, 2 Sr at 2.89 Å
Volume 302.9 Å³ per formula unit, formation energy -1722 kcal/mol
Same arrangement of atoms: Eu3Ta5O15